Relaxed crystal structures (calculated, ±0.03 eV per atom)

### LiMn2F6
Space group C2 (No. 5), 18 atoms in the conventional cell
Cell: a = 5.485 Å, b = 8.795 Å, c = 4.404 Å, β = 92.01 °
Li ×2; neighbours 6 F at 1.93–2.35 Å
Mn ×2; neighbours 6 F at 2.04–2.15 Å
Mn ×2; neighbours 6 F at 1.86–2.09 Å
F ×4; neighbours 2 Mn at 1.87–2.15 Å, 1 Li at 2.22 Å
F ×4; neighbours 1 Li at 1.93 Å, 2 Mn at 2.04–2.09 Å
F ×4; neighbours 2 Mn at 1.86–2.12 Å, 1 Li at 2.35 Å
Volume 106.2 Å³ per formula unit, formation energy -25.81 eV per formula unit

### Li4MnF7
Space group P-1 (No. 2), 24 atoms in the conventional cell
Cell: a = 5.520 Å, b = 6.665 Å, c = 7.390 Å, α = 64.35 °, β = 69.64 °, γ = 75.84 °
Li ×2; neighbours 6 F at 1.86–2.09 Å
Li ×2; neighbours 5 F at 1.87–2.27 Å
Li ×2; neighbours 6 F at 1.86–2.21 Å
Li ×2; neighbours 6 F at 1.87–2.19 Å
Mn ×1; neighbours 6 F at 1.83–2.08 Å
Mn ×1; neighbours 6 F at 1.82–2.06 Å
F ×2; neighbours 3 Li at 1.88–2.09 Å, 1 Mn at 1.89 Å
F ×2; neighbours 2 Li at 2.00–2.19 Å, 2 Mn at 2.06–2.08 Å
F ×2; neighbours 1 Mn at 1.82 Å, 2 Li at 1.93 Å
F ×2; neighbours 5 Li at 1.86–2.15 Å
F ×2; neighbours 5 Li at 1.86–2.09 Å
F ×2; neighbours 1 Mn at 1.83 Å, 2 Li at 2.01 Å
F ×2; neighbours 1 Mn at 1.92 Å, 4 Li at 2.05–2.27 Å
Volume 114.2 Å³ per formula unit, formation energy -36.51 eV per formula unit

### Li2Mn3F8
Space group P-1 (No. 2), 13 atoms in the conventional cell
Cell: a = 5.290 Å, b = 5.717 Å, c = 5.892 Å, α = 71.46 °, β = 89.77 °, γ = 63.97 °
Li ×2; neighbours 4 F at 1.85–2.07 Å
Mn ×1; neighbours 6 F at 2.07–2.12 Å
Mn ×2; neighbours 6 F at 2.03–2.20 Å
F ×2; neighbours 1 Li at 1.90 Å, 2 Mn at 2.09–2.12 Å
F ×2; neighbours 2 Li at 1.90–2.07 Å, 2 Mn at 2.11–2.20 Å
F ×2; neighbours 3 Mn at 2.11–2.15 Å
F ×2; neighbours 1 Li at 1.85 Å, 2 Mn at 2.03–2.07 Å
Volume 149.9 Å³ per formula unit, formation energy -39.44 eV per formula unit

### Li2Mn2F7
Space group P2_1 (No. 4), 44 atoms in the conventional cell
Cell: a = 7.808 Å, b = 4.971 Å, c = 12.616 Å, β = 103.14 °
Li ×2; neighbours 5 F at 1.79–2.14 Å
Li ×2; neighbours 5 F at 1.83–2.31 Å
Li ×2; neighbours 5 F at 1.85–2.09 Å
Li ×2; neighbours 4 F at 1.83–2.06 Å
Mn ×2; neighbours 6 F at 1.82–2.19 Å
Mn ×2; neighbours 6 F at 1.83–2.25 Å
Mn ×2; neighbours 6 F at 2.08–2.16 Å
Mn ×2; neighbours 6 F at 2.03–2.40 Å
F ×2; neighbours 2 Mn at 1.85–2.19 Å
F ×2; neighbours 2 Li at 1.79–1.83 Å, 1 Mn at 2.08 Å
F ×2; neighbours 2 Li at 1.82–1.99 Å, 1 Mn at 1.85 Å
F ×2; neighbours 1 Mn at 1.89 Å, 3 Li at 1.93–2.12 Å
F ×2; neighbours 2 Mn at 1.85–2.21 Å, 1 Li at 2.14 Å
F ×2; neighbours 1 Li at 1.96 Å, 2 Mn at 2.10–2.13 Å
F ×2; neighbours 2 Li at 1.86–1.92 Å, 2 Mn at 2.12–2.16 Å
F ×2; neighbours 1 Mn at 1.82 Å, 1 Li at 1.85 Å
F ×2; neighbours 1 Mn at 1.83 Å, 1 Li at 1.86 Å
F ×2; neighbours 2 Mn at 1.83–2.09 Å, 1 Li at 2.31 Å
F ×2; neighbours 1 Li at 1.92 Å, 2 Mn at 2.03–2.09 Å
F ×2; neighbours 1 Li at 2.09 Å, 3 Mn at 2.14–2.40 Å
F ×2; neighbours 2 Mn at 1.91–2.25 Å, 1 Li at 2.06 Å
F ×2; neighbours 2 Li at 1.83–1.89 Å, 2 Mn at 2.12–2.16 Å
Volume 119.2 Å³ per formula unit, formation energy -32.35 eV per formula unit

### LiMn2F9
Space group P-1 (No. 2), 24 atoms in the conventional cell
Cell: a = 5.052 Å, b = 7.869 Å, c = 7.879 Å, α = 112.23 °, β = 94.66 °, γ = 94.91 °
Li ×2; neighbours 6 F at 1.97–2.23 Å
Mn ×2; neighbours 6 F at 1.74–1.89 Å
Mn ×2; neighbours 6 F at 1.73–1.89 Å
F ×2; neighbours 1 Mn at 1.73 Å, 1 Li at 2.23 Å
F ×2; neighbours 1 Mn at 1.74 Å, 1 Li at 2.01 Å
F ×2; neighbours 1 Mn at 1.74 Å, 1 Li at 1.97 Å
F ×2; neighbours 2 Mn at 1.89 Å
F ×2; neighbours 1 Mn at 1.74 Å, 1 Li at 2.17 Å
F ×2; neighbours 2 Mn at 1.89 Å
F ×2; neighbours 1 Mn at 1.74 Å, 1 Li at 1.97 Å
F ×2; neighbours 2 Mn at 1.89 Å
F ×2; neighbours 1 Mn at 1.74 Å, 1 Li at 2.01 Å
Volume 143.3 Å³ per formula unit, formation energy -29.98 eV per formula unit

### Li2MnF4
Space group C2/c (No. 15), 28 atoms in the conventional cell
Cell: a = 10.143 Å, b = 5.624 Å, c = 5.316 Å, β = 93.94 °
Li ×8; neighbours 4 F at 1.87–1.98 Å
Mn ×4; neighbours 6 F at 2.08–2.15 Å
F ×8; neighbours 3 Li at 1.87–1.98 Å, 1 Mn at 2.08 Å
F ×8; neighbours 1 Li at 1.87 Å, 2 Mn at 2.10–2.15 Å
Volume 75.6 Å³ per formula unit, formation energy -21.57 eV per formula unit

### LiMnF3
Space group I4_1/a (No. 88), 160 atoms in the conventional cell
Cell: a = 11.921 Å, c = 12.131 Å
Li ×16; neighbours 4 F at 1.79–1.83 Å
Li ×8; neighbours 6 F at 1.98–2.00 Å
Li ×4; neighbours 4 F at 1.82 Å
Li ×4; neighbours 4 F at 1.79 Å
Mn ×8; neighbours 8 F at 2.22–2.33 Å
Mn ×8; neighbours 6 F at 2.06–2.10 Å
Mn ×16; neighbours 8 F at 2.15–2.58 Å
F ×16; neighbours 2 Li at 1.79–1.98 Å, 2 Mn at 2.15–2.24 Å
F ×16; neighbours 1 Li at 1.82 Å, 3 Mn at 2.07–2.58 Å
F ×16; neighbours 2 Li at 1.79–2.00 Å, 2 Mn at 2.18–2.22 Å
F ×16; neighbours 1 Li at 1.82 Å, 3 Mn at 2.06–2.41 Å
F ×16; neighbours 2 Li at 1.80–2.00 Å, 2 Mn at 2.24–2.27 Å
F ×16; neighbours 1 Li at 1.83 Å, 3 Mn at 2.10–2.28 Å
Volume 53.9 Å³ per formula unit, formation energy -15.08 eV per formula unit

### Li3MnF5
Space group P1 (No. 1), 72 atoms in the conventional cell
Cell: a = 9.018 Å, b = 9.120 Å, c = 9.991 Å, α = 72.65 °, β = 72.41 °, γ = 68.34 °
Li: neighbours 4 to 6 F at 1.81–2.36 Å
Mn: neighbours 6 F at 2.03–2.20 Å
F: neighbours 2 to 4 Li at 1.81–2.36 Å, 1 to 2 Mn at 2.03–2.20 Å
Volume 88.9 Å³ per formula unit, formation energy -27.73 eV per formula unit

* * *

Relaxed crystal structures (±0.7 kcal/mol per atom)

Li2MnF6
Space group Pbcn (No. 60), 36 atoms in the conventional cell
Cell: a = 4.455 Å, b = 16.314 Å, c = 4.874 Å
Li ×4 at 0.5000 0.2215 0.7500; neighbours 6 F at 1.93–2.09 Å
Li ×4 at 0.0000 0.0508 0.7500; neighbours 6 F at 1.97–2.07 Å
Mn ×4 at 0.0000 0.3797 0.7500; neighbours 6 F at 1.80–1.81 Å
F ×8 at 0.7251 0.1252 0.5563; neighbours 1 Mn at 1.80 Å, 2 Li at 1.97–2.09 Å
F ×8 at 0.2762 0.2003 0.4075; neighbours 1 Mn at 1.81 Å, 2 Li at 1.93–1.98 Å
F ×8 at 0.7426 0.9555 0.6004; neighbours 1 Mn at 1.80 Å, 2 Li at 2.06 Å
Volume 88.6 Å³ per formula unit, formation energy -585 kcal/mol

LiMn2F5
Space group C2/c (No. 15), 32 atoms in the conventional cell
Cell: a = 11.987 Å, b = 5.086 Å, c = 5.391 Å, β = 94.13 °
Li ×4 at 0.2500 0.2500 0.5000; neighbours 6 F at 1.93–2.02 Å
Mn ×8 at 0.1018 0.7662 0.5527; neighbours 8 F at 2.08–2.48 Å
F ×8 at 0.0935 0.6152 0.9140; neighbours 1 Li at 2.02 Å, 3 Mn at 2.08–2.48 Å
F ×8 at 0.2158 0.0694 0.8165; neighbours 2 Li at 1.93–2.01 Å, 3 Mn at 2.11–2.46 Å
F ×4 at 0.5000 0.5556 0.7500; neighbours 4 Mn at 2.16–2.23 Å
Volume 81.9 Å³ per formula unit, formation energy -556 kcal/mol

Li2MnF6
Space group P1 (No. 1), 54 atoms in the conventional cell
Cell: a = 8.271 Å, b = 8.327 Å, c = 9.629 Å, α = 86.42 °, β = 87.29 °, γ = 60.91 °
Li ×1 at 0.4664 0.8682 0.4759; neighbours 6 F at 1.92–2.24 Å
Li ×1 at 0.3650 0.6807 0.9672; neighbours 5 F at 1.84–2.09 Å
Li ×1 at 0.3517 0.6195 0.5032; neighbours 6 F at 1.92–2.29 Å
Li ×1 at 0.0002 0.7108 0.7471; neighbours 6 F at 1.86–2.21 Å
Li ×1 at 0.9892 0.2927 0.2368; neighbours 6 F at 1.88–2.08 Å
Li ×1 at 0.8123 0.2148 0.7432; neighbours 6 F at 1.93–2.18 Å
Li ×1 at 0.6384 0.3262 0.0392; neighbours 5 F at 1.91–2.03 Å
Li ×1 at 0.0298 0.6207 0.0453; neighbours 5 F at 1.83–2.19 Å
Li ×1 at 0.5634 0.1280 0.5437; neighbours 5 F at 1.87–2.32 Å
Li ×1 at 0.0392 0.3698 0.5569; neighbours 4 F at 1.84–1.89 Å
Li ×1 at 0.7250 0.9665 0.2649; neighbours 6 F at 1.88–2.35 Å
Li ×1 at 0.3746 0.0253 0.0319; neighbours 4 F at 1.82–1.90 Å
Mn ×1 at 0.6687 0.6820 0.7273; neighbours 6 F at 1.78–1.83 Å
Mn ×1 at 0.0071 0.9942 0.4949; neighbours 6 F at 1.77–1.85 Å
Mn ×1 at 0.6538 0.6477 0.2300; neighbours 6 F at 1.77–1.82 Å
Mn ×1 at 0.9949 0.0015 0.9978; neighbours 6 F at 1.76–1.83 Å
Mn ×1 at 0.3447 0.3527 0.7859; neighbours 6 F at 1.76–1.83 Å
Mn ×1 at 0.3313 0.3127 0.2798; neighbours 6 F at 1.77–1.84 Å
F ×1 at 0.9261 0.9423 0.6611; neighbours 1 Mn at 1.81 Å, 2 Li at 1.86–2.18 Å
F ×1 at 0.9258 0.8882 0.1374; neighbours 1 Mn at 1.82 Å, 2 Li at 1.88–2.19 Å
F ×1 at 0.5887 0.9018 0.6283; neighbours 1 Mn at 1.83 Å, 2 Li at 1.92 Å
F ×1 at 0.7763 0.7475 0.8518; neighbours 1 Mn at 1.78 Å, 1 Li at 1.96 Å
F ×1 at 0.5799 0.8655 0.1328; neighbours 1 Mn at 1.82 Å, 2 Li at 1.84–2.24 Å
F ×1 at 0.7339 0.7429 0.3547; neighbours 1 Mn at 1.79 Å, 2 Li at 1.97–2.24 Å
F ×1 at 0.2325 0.9199 0.5606; neighbours 1 Mn at 1.79 Å, 2 Li at 1.92–2.29 Å
F ×1 at 0.8898 0.5944 0.6319; neighbours 1 Mn at 1.83 Å, 2 Li at 1.84–2.02 Å
F ×1 at 0.4593 0.7751 0.8280; neighbours 1 Mn at 1.78 Å, 1 Li at 1.84 Å
F ×1 at 0.2255 0.9110 0.0646; neighbours 1 Mn at 1.81 Å, 2 Li at 1.90–1.96 Å
F ×1 at 0.8762 0.5489 0.1382; neighbours 1 Mn at 1.82 Å, 2 Li at 1.83–2.05 Å
F ×1 at 0.4405 0.7352 0.3282; neighbours 1 Mn at 1.79 Å, 2 Li at 1.94–2.16 Å
F ×1 at 0.5668 0.6230 0.5898; neighbours 1 Mn at 1.81 Å, 2 Li at 2.01–2.05 Å
F ×1 at 0.0888 0.7805 0.9151; neighbours 1 Mn at 1.83 Å, 3 Li at 1.99–2.09 Å
F ×1 at 0.7453 0.4591 0.8097; neighbours 1 Mn at 1.79 Å, 1 Li at 1.97 Å
F ×1 at 0.5621 0.5674 0.0982; neighbours 1 Mn at 1.82 Å, 2 Li at 1.91–1.92 Å
F ×1 at 0.0911 0.7675 0.4416; neighbours 1 Mn at 1.77 Å, 1 Li at 1.99 Å
F ×1 at 0.7433 0.4329 0.3227; neighbours 1 Mn at 1.77 Å, 1 Li at 1.96 Å
F ×1 at 0.2586 0.5691 0.6842; neighbours 1 Mn at 1.82 Å, 2 Li at 1.96–1.98 Å
F ×1 at 0.9249 0.2234 0.5642; neighbours 1 Mn at 1.85 Å, 2 Li at 1.87–1.93 Å
F ×1 at 0.4333 0.4395 0.9147; neighbours 1 Mn at 1.82 Å, 2 Li at 1.90–1.92 Å
F ×1 at 0.2382 0.5198 0.1756; neighbours 1 Mn at 1.77 Å, 1 Li at 1.98 Å
F ×1 at 0.9021 0.2096 0.0902; neighbours 1 Mn at 1.79 Å, 2 Li at 1.92–1.98 Å
F ×1 at 0.4113 0.3999 0.4100; neighbours 1 Mn at 1.79 Å, 2 Li at 1.92–2.32 Å
F ×1 at 0.5644 0.2658 0.6893; neighbours 1 Mn at 1.83 Å, 2 Li at 1.87–1.97 Å
F ×1 at 0.1267 0.4528 0.8769; neighbours 1 Mn at 1.79 Å, 2 Li at 2.07–2.21 Å
F ×1 at 0.7702 0.0995 0.9241; neighbours 1 Mn at 1.79 Å, 2 Li at 2.03 Å
F ×1 at 0.5509 0.2210 0.1853; neighbours 1 Mn at 1.81 Å, 2 Li at 1.91–2.02 Å
F ×1 at 0.1146 0.3830 0.3718; neighbours 1 Mn at 1.80 Å, 2 Li at 1.87–2.08 Å
F ×1 at 0.7787 0.0613 0.4272; neighbours 1 Mn at 1.83 Å, 2 Li at 1.91–1.95 Å
F ×1 at 0.2650 0.2683 0.6529; neighbours 1 Mn at 1.79 Å, 1 Li at 1.89 Å
F ×1 at 0.4243 0.1430 0.8840; neighbours 1 Mn at 1.76 Å, 1 Li at 1.82 Å
F ×1 at 0.2452 0.2170 0.1575; neighbours 1 Mn at 1.81 Å, 2 Li at 1.90–2.02 Å
F ×1 at 0.4379 0.0948 0.3848; neighbours 1 Mn at 1.84 Å, 3 Li at 1.94–2.35 Å
F ×1 at 0.0564 0.1022 0.8532; neighbours 1 Mn at 1.76 Å, 1 Li at 2.08 Å
F ×1 at 0.0722 0.0662 0.3358; neighbours 1 Mn at 1.77 Å, 1 Li at 1.88 Å
Volume 96.4 Å³ per formula unit, formation energy -579 kcal/mol

LiMnF3
Space group P2_1/c (No. 14), 40 atoms in the conventional cell
Cell: a = 5.980 Å, b = 12.591 Å, c = 6.281 Å, β = 90.07 °
Li ×4 at 0.5738 0.1652 0.1330; neighbours 4 F at 1.84–1.95 Å
Li ×4 at 0.8465 0.4998 0.3438; neighbours 4 F at 1.83–2.00 Å
Mn ×4 at 0.3673 0.4242 0.1489; neighbours 6 F at 2.05–2.17 Å
Mn ×4 at 0.9476 0.7459 0.1096; neighbours 6 F at 2.04–2.19 Å
F ×4 at 0.3077 0.2545 0.1416; neighbours 1 Li at 1.95 Å, 3 Mn at 2.17–2.19 Å
F ×4 at 0.8364 0.2420 0.1395; neighbours 1 Li at 1.84 Å, 2 Mn at 2.04 Å
F ×4 at 0.4145 0.5855 0.1185; neighbours 1 Li at 1.86 Å, 2 Mn at 2.06–2.13 Å
F ×4 at 0.3954 0.9126 0.1156; neighbours 2 Li at 1.83–1.85 Å, 1 Mn at 2.05 Å
F ×4 at 0.8914 0.9164 0.1106; neighbours 2 Li at 1.91–2.00 Å, 2 Mn at 2.17 Å
F ×4 at 0.8714 0.5858 0.1043; neighbours 1 Li at 1.86 Å, 2 Mn at 2.07–2.14 Å
Volume 59.1 Å³ per formula unit, formation energy -349 kcal/mol